# Crystal structures (calculated, ±5 kJ/mol per atom)

### V2O5
Space group P1 (No. 1), 105 atoms in the conventional cell
Cell: a = 11.013 Å, b = 12.139 Å, c = 12.264 Å, α = 93.10 °, β = 93.46 °, γ = 91.83 °
V: neighbours 4 to 6 O at 1.57–2.62 Å, 0 to 2 V at 2.64–2.72 Å
O: neighbours 0 to 3 V at 1.57–2.62 Å, 0 to 1 O at 1.21 Å
Volume 108.9 Å³ per formula unit, formation energy -1478 kJ/mol

### CoCu2O3
Space group I4/mmm (No. 139), 12 atoms in the conventional cell
Cell: a = 2.833 Å, c = 14.386 Å
Co ×2; neighbours 6 O at 2.00–2.29 Å
Cu ×4; neighbours 5 O at 2.00–2.35 Å
O ×4; neighbours 4 Cu at 2.00 Å, 1 Co at 2.29 Å
O ×2; neighbours 4 Co at 2.00 Å, 2 Cu at 2.35 Å
Volume 57.7 Å³ per formula unit, formation energy -496 kJ/mol

### Lu2CoB6
Space group Pbam (No. 55), 36 atoms in the conventional cell
Cell: a = 8.968 Å, b = 11.306 Å, c = 3.461 Å
Lu ×4; neighbours 14 B at 2.63–2.70 Å, 3 Co at 3.02–3.13 Å, 6 Lu at 3.40–3.71 Å
Lu ×4; neighbours 12 B at 2.51–2.53 Å, 2 Co at 2.79 Å, 8 Lu at 3.08–4.63 Å
Co ×4; neighbours 10 B at 2.25–2.32 Å, 5 Lu at 2.79–3.13 Å
B ×4; neighbours 3 B at 1.75–1.79 Å, 2 Co at 2.29 Å, 4 Lu at 2.68–2.70 Å
B ×4; neighbours 3 B at 1.75–1.80 Å, 2 Co at 2.28 Å, 4 Lu at 2.52–2.63 Å
B ×4; neighbours 3 B at 1.69–1.82 Å, 2 Co at 2.30 Å, 4 Lu at 2.51–2.68 Å
B ×4; neighbours 3 B at 1.69–1.78 Å, 2 Co at 2.32 Å, 4 Lu at 2.51–2.67 Å
B ×4; neighbours 3 B at 1.75–1.82 Å, 2 Co at 2.25 Å, 4 Lu at 2.53–2.67 Å
B ×4; neighbours 2 B at 1.77–1.80 Å, 6 Lu at 2.53–2.68 Å
Volume 87.7 Å³ per formula unit, formation energy -600 kJ/mol

### Ba2Ti4O13
Space group P1 (No. 1), 19 atoms in the conventional cell
Cell: a = 3.815 Å, b = 7.341 Å, c = 9.906 Å, α = 80.69 °, β = 88.50 °, γ = 75.56 °
Ba ×1; neighbours 9 O at 2.62–3.64 Å
Ba ×1; neighbours 11 O at 2.57–3.44 Å
Ti ×1; neighbours 6 O at 1.76–2.15 Å
Ti ×1; neighbours 6 O at 1.80–2.40 Å, 1 Ti at 2.84 Å
Ti ×1; neighbours 6 O at 1.74–2.28 Å
Ti ×1; neighbours 6 O at 1.87–2.03 Å, 1 Ti at 2.84 Å
O ×1; neighbours 1 Ti at 1.74 Å, 3 Ba at 2.57–3.64 Å
O ×1; neighbours 1 Ti at 2.03 Å, 2 Ba at 2.78–2.80 Å
O ×1; neighbours 2 Ti at 1.93–2.00 Å, 2 Ba at 3.33–3.36 Å
O ×1; neighbours 2 Ti at 1.91–1.97 Å
O ×1; neighbours 1 O at 1.34 Å, 1 Ti at 2.15 Å, 2 Ba at 2.84–2.87 Å
O ×1; neighbours 1 Ti at 1.88 Å, 2 Ba at 2.69–2.83 Å
O ×1; neighbours 2 Ti at 1.82–1.98 Å, 2 Ba at 2.68–2.73 Å
O ×1; neighbours 2 Ti at 1.87–1.96 Å, 2 Ba at 2.66–2.71 Å
O ×1; neighbours 2 Ti at 1.76–2.28 Å, 1 Ba at 2.62 Å
O ×1; neighbours 2 Ti at 1.80–1.98 Å, 1 Ba at 2.78 Å
O ×1; neighbours 3 Ti at 1.94–2.00 Å
O ×1; neighbours 3 Ti at 1.95–2.00 Å, 1 Ba at 3.44 Å
O ×1; neighbours 1 O at 1.34 Å, 2 Ti at 2.15–2.40 Å, 2 Ba at 3.33–3.36 Å
Volume 265.1 Å³ per formula unit, formation energy -4636 kJ/mol

### Ta3C
Space group C2/m (No. 12), 16 atoms in the conventional cell
Cell: a = 9.152 Å, b = 4.491 Å, c = 5.902 Å, β = 99.00 °
Ta ×4; neighbours 2 C at 2.08–2.21 Å, 14 Ta at 2.88–4.17 Å
Ta ×4; neighbours 1 C at 2.21 Å, 14 Ta at 2.88–3.83 Å
Ta ×4; neighbours 3 C at 2.10–2.25 Å, 14 Ta at 2.90–4.17 Å
C ×4; neighbours 6 Ta at 2.08–2.25 Å
Volume 59.9 Å³ per formula unit, formation energy -143 kJ/mol

### In2S3O12
Space group R-3 (No. 148), 102 atoms in the conventional cell
Cell: a = 8.381 Å, c = 23.133 Å
In ×6; neighbours 6 O at 2.12 Å
In ×6; neighbours 6 O at 2.11–2.12 Å
S ×18; neighbours 4 O at 1.46 Å
O ×18; neighbours 1 S at 1.46 Å, 1 In at 2.12 Å
O ×18; neighbours 1 S at 1.47 Å, 1 In at 2.12 Å
O ×18; neighbours 1 S at 1.47 Å, 1 In at 2.12 Å
O ×18; neighbours 1 S at 1.47 Å, 1 In at 2.11 Å
Volume 234.6 Å³ per formula unit, formation energy -2785 kJ/mol

### SmAlSi
Space group I4_1md (No. 109), 12 atoms in the conventional cell
Cell: a = 4.151 Å, c = 14.429 Å
Sm ×4; neighbours 6 Si at 3.17–3.19 Å, 6 Al at 3.17 Å, 8 Sm at 4.15 Å
Al ×4; neighbours 3 Si at 2.39 Å, 6 Sm at 3.17 Å
Si ×4; neighbours 3 Al at 2.39 Å, 6 Sm at 3.17–3.19 Å
Volume 62.1 Å³ per formula unit, formation energy -206 kJ/mol

### NbB
Space group Cmcm (No. 63), 8 atoms in the conventional cell
Cell: a = 3.287 Å, b = 8.696 Å, c = 3.160 Å
Nb ×4; neighbours 7 B at 2.40–2.57 Å, 10 Nb at 2.91–3.29 Å
B ×4; neighbours 2 B at 1.89 Å, 7 Nb at 2.40–2.57 Å
Volume 22.6 Å³ per formula unit, formation energy -163 kJ/mol


# Crystal structures (±0.05 eV per atom)

SbClF10
Space group Pbcm (No. 57), 48 atoms in the conventional cell
Cell: a = 5.965 Å, b = 15.056 Å, c = 7.797 Å
Sb ×4; neighbours 6 F at 1.87–1.90 Å
Cl ×4; neighbours 4 F at 1.53–1.62 Å
F ×8; neighbours 1 Cl at 1.62 Å
F ×4; neighbours 1 Sb at 1.90 Å
F ×4; neighbours 1 Sb at 1.87 Å
F ×4; neighbours 1 Sb at 1.90 Å
F ×8; neighbours 1 Sb at 1.87 Å
F ×4; neighbours 1 Sb at 1.87 Å
F ×4; neighbours 1 Cl at 1.53 Å
F ×4; neighbours 1 Cl at 1.53 Å
Volume 175.1 Å³ per formula unit, formation energy -17.36 eV per formula unit

RbLiSO4
Space group P2_1/c (No. 14), 28 atoms in the conventional cell
Cell: a = 5.239 Å, b = 8.674 Å, c = 10.404 Å, β = 119.92 °
Rb ×4; neighbours 11 O at 2.84–3.72 Å
Li ×4; neighbours 4 O at 1.90–1.94 Å
S ×4; neighbours 4 O at 1.47 Å
O ×4; neighbours 1 S at 1.48 Å, 1 Li at 1.91 Å, 2 Rb at 2.84–3.06 Å
O ×4; neighbours 1 S at 1.47 Å, 1 Li at 1.90 Å, 3 Rb at 2.93–3.72 Å
O ×4; neighbours 1 S at 1.47 Å, 1 Li at 1.90 Å, 3 Rb at 3.05–3.28 Å
O ×4; neighbours 1 S at 1.48 Å, 1 Li at 1.94 Å, 3 Rb at 2.88–3.44 Å
Volume 102.5 Å³ per formula unit, formation energy -15.12 eV per formula unit

YbAs
Space group Fm-3m (No. 225), 8 atoms in the conventional cell
Cell: a = 5.704 Å
Yb ×4; neighbours 6 As at 2.85 Å, 12 Yb at 4.03 Å
As ×4; neighbours 6 Yb at 2.85 Å
Volume 46.4 Å³ per formula unit, formation energy -2.75 eV per formula unit
Same arrangement of atoms: ThSb, YSb, UBi, PaC

Lu2Cu2In
Space group P4/mbm (No. 127), 10 atoms in the conventional cell
Cell: a = 7.335 Å, c = 3.643 Å
Lu ×4; neighbours 6 Cu at 2.81–2.84 Å, 4 In at 3.27 Å, 7 Lu at 3.55–3.85 Å
In ×2; neighbours 4 Cu at 2.91 Å, 8 Lu at 3.27 Å
Cu ×4; neighbours 1 Cu at 2.53 Å, 6 Lu at 2.81–2.84 Å, 2 In at 2.91 Å
Volume 98.0 Å³ per formula unit, formation energy -2.14 eV per formula unit
Same arrangement of atoms: Ho2Cu2Cd, MgSm2Ni2, MgCe2Cu2, Y2Au2Sn

AlF3
Space group P1 (No. 1), 100 atoms in the conventional cell
Cell: a = 9.660 Å, b = 10.337 Å, c = 11.188 Å, α = 92.54 °, β = 90.37 °, γ = 90.15 °
Al: neighbours 4 to 6 F at 1.61–2.05 Å
F: neighbours 1 to 3 Al at 1.61–2.05 Å
Volume 44.6 Å³ per formula unit, formation energy -14.99 eV per formula unit

Sr10Fe10O29
Space group Pmmm (No. 47), 49 atoms in the conventional cell
Cell: a = 3.811 Å, b = 7.690 Å, c = 19.191 Å
Sr ×4; neighbours 12 O at 2.66–2.99 Å
Sr ×4; neighbours 12 O at 2.70–2.73 Å
Sr ×2; neighbours 10 O at 2.60–2.64 Å
Fe ×2; neighbours 5 O at 1.84–1.95 Å
Fe ×2; neighbours 6 O at 1.88–1.94 Å
Fe ×1; neighbours 6 O at 1.91–1.92 Å
Fe ×2; neighbours 6 O at 1.89–2.02 Å
Fe ×2; neighbours 6 O at 1.90–1.96 Å
Fe ×1; neighbours 6 O at 1.91–1.92 Å
O ×4; neighbours 2 Fe at 1.84–2.02 Å, 4 Sr at 2.63–2.82 Å
O ×4; neighbours 2 Fe at 1.91–1.94 Å, 4 Sr at 2.67–2.72 Å
O ×2; neighbours 2 Fe at 1.92 Å, 4 Sr at 2.70 Å
O ×2; neighbours 2 Fe at 1.84–1.94 Å, 4 Sr at 2.73 Å
O ×2; neighbours 2 Fe at 1.88–1.92 Å, 4 Sr at 2.71 Å
O ×2; neighbours 2 Fe at 1.89–1.96 Å, 4 Sr at 2.69 Å
O ×2; neighbours 2 Fe at 1.90 Å, 4 Sr at 2.70 Å
O ×1; neighbours 2 Fe at 1.92 Å, 4 Sr at 2.62 Å
O ×2; neighbours 2 Fe at 1.95 Å, 4 Sr at 2.60–2.99 Å
O ×2; neighbours 2 Fe at 1.91 Å, 4 Sr at 2.71–2.73 Å
O ×1; neighbours 2 Fe at 1.91 Å, 4 Sr at 2.71 Å
O ×2; neighbours 2 Fe at 1.91 Å, 4 Sr at 2.64–2.71 Å
O ×2; neighbours 2 Fe at 1.91 Å, 4 Sr at 2.66–2.73 Å
O ×1; neighbours 2 Fe at 1.91 Å, 4 Sr at 2.70 Å
Volume 562.5 Å³ per formula unit, formation energy -112.09 eV per formula unit